Relaxed crystal structures (computed, ±0.03 eV per atom)

### In2O3
Space group P2_1/c (No. 14), 20 atoms in the conventional cell
Cell: a = 3.328 Å, b = 10.451 Å, c = 7.372 Å, β = 100.90 °
In ×4 at 0.6358 0.5109 0.2962; neighbours 6 O at 2.07–2.28 Å
In ×4 at 0.9738 0.2281 0.5213; neighbours 5 O at 2.04–2.23 Å
O ×4 at 0.8895 0.1412 0.2507; neighbours 4 In at 2.16–2.23 Å
O ×4 at 0.7971 0.6013 0.5723; neighbours 4 In at 2.11–2.28 Å
O ×4 at 0.4963 0.6222 0.9154; neighbours 3 In at 2.04–2.07 Å
Volume 62.9 Å³ per formula unit, formation energy -9.18 eV per formula unit

---

### In2O3
Space group P1 (No. 1), 100 atoms in the conventional cell
Cell: a = 10.846 Å, b = 11.265 Å, c = 11.278 Å, α = 91.91 °, β = 97.30 °, γ = 93.33 °
In: neighbours 4 to 7 O at 1.99–2.97 Å, 0 to 1 In at 2.61–2.80 Å
O: neighbours 3 to 5 In at 1.99–2.97 Å, 0 to 1 O at 1.48–1.50 Å
Volume 68.2 Å³ per formula unit, formation energy -8.19 eV per formula unit

---

### InOsO3
Space group Pm-3m (No. 221), 5 atoms in the conventional cell
Cell: a = 3.912 Å
In ×1 at 0.0000 0.0000 0.0000; neighbours 12 O at 2.77 Å
Os ×1 at 0.5000 0.5000 0.5000; neighbours 6 O at 1.96 Å
O ×3 at 0.5000 0.5000 0.0000; neighbours 2 Os at 1.96 Å, 4 In at 2.77 Å
Volume 59.9 Å³ per formula unit, formation energy -4.02 eV per formula unit
Same arrangement of atoms: RbPbF3, PrVO3, YbNbO3, BaErO3

---

### InPO6
Space group P2_1/c (No. 14), 64 atoms in the conventional cell
Cell: a = 9.406 Å, b = 10.080 Å, c = 12.515 Å, β = 126.58 °
In ×4 at 0.0629 0.5724 0.9082; neighbours 6 O at 2.05–2.26 Å
In ×4 at 0.3140 0.2513 0.0946; neighbours 7 O at 2.04–2.92 Å
P ×4 at 0.3760 0.5315 0.2179; neighbours 4 O at 1.51–1.56 Å
P ×4 at 0.1597 0.3250 0.7835; neighbours 4 O at 1.51–1.58 Å
O ×4 at 0.5066 0.2733 0.3825; neighbours 1 In at 2.92 Å
O ×4 at 0.3108 0.6132 0.0917; neighbours 1 P at 1.55 Å, 1 In at 2.12 Å
O ×4 at 0.2793 0.1690 0.2336; neighbours 1 P at 1.58 Å, 1 In at 2.12 Å
O ×4 at 0.4747 0.4059 0.2207; neighbours 1 P at 1.56 Å, 1 In at 2.09 Å
O ×4 at 0.0910 0.3830 0.0158; neighbours 3 In at 2.16–2.26 Å
O ×4 at 0.1296 0.4675 0.8039; neighbours 1 P at 1.51 Å, 1 In at 2.05 Å
O ×4 at 0.5055 0.1108 0.1563; neighbours 1 P at 1.51 Å, 1 In at 2.05 Å
O ×4 at 0.1415 0.6408 0.6149; neighbours 1 O at 1.21 Å
O ×4 at 0.9857 0.2569 0.6785; neighbours 1 P at 1.52 Å, 1 In at 2.06 Å
O ×4 at 0.0086 0.1067 0.9345; neighbours 1 O at 1.21 Å, 1 In at 2.74 Å
O ×4 at 0.2677 0.2463 0.9133; neighbours 1 P at 1.53 Å, 1 In at 2.04 Å
O ×4 at 0.7854 0.5163 0.7887; neighbours 1 P at 1.55 Å, 1 In at 2.17 Å
Volume 119.1 Å³ per formula unit, formation energy -10.82 eV per formula unit

---

### In2P6O19
Space group P2/c (No. 13), 54 atoms in the conventional cell
Cell: a = 11.436 Å, b = 4.987 Å, c = 17.280 Å, β = 131.22 °
In ×2 at 0.5000 0.0000 0.5000; neighbours 6 O at 2.11–2.12 Å
In ×2 at 0.0000 0.0000 0.0000; neighbours 6 O at 2.10–2.13 Å
P ×4 at 0.3893 0.9168 0.6373; neighbours 4 O at 1.49–1.58 Å
P ×4 at 0.7583 0.4956 0.6365; neighbours 4 O at 1.48–1.59 Å
P ×4 at 0.9845 0.4854 0.8632; neighbours 4 O at 1.48–1.59 Å
O ×4 at 0.8850 0.3677 0.6357; neighbours 2 P at 1.59 Å
O ×4 at 0.6870 0.7312 0.5673; neighbours 1 P at 1.48 Å, 1 In at 2.11 Å
O ×4 at 0.0494 0.7120 0.9363; neighbours 1 P at 1.48 Å, 1 In at 2.10 Å
O ×4 at 0.8602 0.6068 0.7508; neighbours 2 P at 1.59 Å
O ×4 at 0.6583 0.2735 0.6208; neighbours 1 P at 1.48 Å, 1 In at 2.12 Å
O ×4 at 0.9156 0.2539 0.8748; neighbours 1 P at 1.48 Å, 1 In at 2.11 Å
O ×4 at 0.3786 0.2287 0.6436; neighbours 1 P at 1.57 Å
O ×4 at 0.4565 0.8336 0.5912; neighbours 1 P at 1.49 Å, 1 In at 2.11 Å
O ×4 at 0.7736 0.8340 0.9150; neighbours 1 P at 1.50 Å, 1 In at 2.13 Å
O ×2 at 0.5000 0.7982 0.7500; neighbours 2 P at 1.58 Å
Volume 370.6 Å³ per formula unit, formation energy -58.97 eV per formula unit

---

### InP3O9
Space group P1 (No. 1), 26 atoms in the conventional cell
Cell: a = 6.784 Å, b = 7.624 Å, c = 7.801 Å, α = 105.11 °, β = 100.06 °, γ = 98.43 °
In ×1 at 0.3602 0.3523 0.6698; neighbours 6 O at 2.03–2.94 Å
In ×1 at 0.0837 0.6649 0.2830; neighbours 5 O at 2.00–2.10 Å
P ×1 at 0.7277 0.7235 0.6960; neighbours 4 O at 1.47–1.56 Å
P ×1 at 0.5844 0.4885 0.1343; neighbours 4 O at 1.49–1.62 Å
P ×1 at 0.7363 0.8614 0.3821; neighbours 4 O at 1.45–1.67 Å
P ×1 at 0.2496 0.2714 0.2497; neighbours 4 O at 1.46–1.67 Å
P ×1 at 0.1350 0.6867 0.8701; neighbours 4 O at 1.47–1.61 Å
P ×1 at 0.3928 0.9255 0.7164; neighbours 4 O at 1.47–1.62 Å
O ×1 at 0.5956 0.5378 0.6254; neighbours 1 P at 1.47 Å, 1 In at 2.11 Å
O ×1 at 0.4835 0.4886 0.9477; neighbours 1 P at 1.50 Å, 1 In at 2.10 Å
O ×1 at 0.6527 0.0221 0.4535; neighbours 1 P at 1.45 Å
O ×1 at 0.1981 0.4561 0.3432; neighbours 1 P at 1.53 Å, 2 In at 2.00–2.94 Å
O ×1 at 0.1920 0.6835 0.0601; neighbours 1 P at 1.47 Å, 1 In at 2.03 Å
O ×1 at 0.2936 0.8116 0.5295; neighbours 1 P at 1.47 Å, 1 In at 2.10 Å
O ×1 at 0.8312 0.7808 0.5524; neighbours 2 P at 1.54–1.67 Å
O ×1 at 0.8050 0.4781 0.1598; neighbours 1 P at 1.49 Å, 1 In at 2.09 Å
O ×1 at 0.9147 0.8708 0.2930; neighbours 1 P at 1.50 Å, 1 In at 2.07 Å
O ×1 at 0.3008 0.1882 0.4084; neighbours 1 P at 1.54 Å, 1 In at 2.03 Å
O ×1 at 0.1326 0.5186 0.7188; neighbours 1 P at 1.49 Å, 1 In at 2.16 Å
O ×1 at 0.4211 0.1293 0.7673; neighbours 1 P at 1.47 Å, 1 In at 2.10 Å
O ×1 at 0.6149 0.8781 0.7786; neighbours 2 P at 1.56–1.62 Å
O ×1 at 0.4764 0.3402 0.2073; neighbours 2 P at 1.54–1.67 Å
O ×1 at 0.1185 0.1493 0.0791; neighbours 1 P at 1.46 Å
O ×1 at 0.2778 0.8615 0.8563; neighbours 2 P at 1.57 Å
O ×1 at 0.5642 0.6842 0.2663; neighbours 2 P at 1.59–1.62 Å
O ×1 at 0.9124 0.7380 0.8511; neighbours 2 P at 1.55–1.61 Å
Volume 187.8 Å³ per formula unit, formation energy -29.34 eV per formula unit

* * *

Relaxed crystal structure (±0.03 eV/atom)

### InPO6
Space group P2_1/c (No. 14), 32 atoms in the conventional cell
Cell: a = 5.202 Å, b = 7.768 Å, c = 11.316 Å, β = 108.76 °
In ×4 at 0.1217 0.3047 0.6947
P ×4 at 0.2714 0.6531 0.6000
O ×4 at 0.4950 0.7535 0.6906
O ×4 at 0.3191 0.4625 0.5996
O ×4 at 0.0020 0.6742 0.6466
O ×4 at 0.1701 0.7386 0.4740
O ×4 at 0.9779 0.0549 0.7462
O ×4 at 0.5832 0.9549 0.4886
Volume 108.2 Å³ per formula unit, formation energy −1.500 eV/atom